# Polymorphs of PrCrTeO6 (calculated, from a machine-learned potential, ±1.4 kcal/mol)

A) P-31c, 115.8 Å³ per formula unit, relative energy 0.0 kcal/mol; a = 5.133 Å, c = 10.149 Å
   Pr (0.000, 0.000, 0.500): 6 O at 2.39 Å
   Cr (0.333, 0.667, 0.250): 6 O at 1.98 Å
   Te (0.333, 0.667, 0.750): 6 O at 1.92 Å
   O (0.636, 0.627, 0.356): 1 Te at 1.92 Å, 1 Cr at 1.98 Å, 1 Pr at 2.39 Å

B) P-31c, 106.6 Å³ per formula unit, relative energy 73.0 kcal/mol; a = 5.462 Å, c = 8.256 Å
   Pr (0.333, 0.667, 0.750): 6 O at 2.35 Å, 3 Te at 3.15 Å
   Cr (0.000, 0.000, 0.500): 6 O at 2.06 Å
   Te (0.667, 0.333, 0.750): 6 O at 1.93 Å, 3 Pr at 3.15 Å
   O (0.703, 0.060, 0.619): 1 Te at 1.93 Å, 1 Cr at 2.06 Å, 1 Pr at 2.35 Å


# Polymorphs of PrEu2SbO6 (±1.5 kcal/mol)

a) Pn-3, 147.2 Å³ per formula unit, relative energy 0.0 kcal/mol; a = 8.382 Å; origin choice 2
   Pr (0.500, 0.500, 0.500): 6 O at 2.30 Å
   Eu (0.250, 0.250, 0.250): 12 O at 2.96 Å
   Eu (0.750, 0.750, 0.250): 8 O at 2.53–3.04 Å
   Sb (0.000, 0.000, 0.000): 6 O at 1.98 Å
   O (0.967, 0.040, 0.230): 1 Sb at 1.98 Å, 1 Pr at 2.30 Å, 3 Eu at 2.53–3.04 Å
b) Fm-3m, 150.2 Å³ per formula unit, relative energy 13.0 kcal/mol; a = 8.439 Å
   Pr (0.000, 0.000, 0.000): 6 O at 2.26 Å
   Eu (0.750, 0.250, 0.750): 12 O at 2.99 Å
   Sb (0.000, 0.500, 0.000): 6 O at 1.96 Å
   O (0.768, 0.500, 0.000): 1 Sb at 1.96 Å, 1 Pr at 2.26 Å, 4 Eu at 2.99 Å


# Polymorphs of PrFeSb3 (±7 meV/atom)

A) Pbcm, 118.7 Å³ per formula unit, energy above the lowest 20 meV/atom; a = 12.638 Å, b = 6.155 Å, c = 18.318 Å
   Pr: 9 Sb at 3.20–3.43 Å, 2 Fe at 3.23–3.59 Å, 4 Pr at 4.14–4.53 Å
   Fe: 6 Sb at 2.58–2.68 Å, 2 Pr at 3.23–3.59 Å, 0 to 1 Fe at 2.62 Å
   Sb: 1 to 4 Sb at 2.99–3.30 Å, 1 to 4 Pr at 3.20–3.43 Å, 0 to 4 Fe at 2.58–2.68 Å

B) Pbcm, 117.2 Å³ per formula unit, energy above the lowest 0 meV/atom; a = 12.688 Å, b = 6.117 Å, c = 12.082 Å
   Pr: 9 Sb at 3.20–3.45 Å, 2 Fe at 3.27–3.52 Å, 4 Pr at 4.20–4.40 Å
   Fe: 6 Sb at 2.59–2.67 Å, 1 Fe at 2.69 Å, 2 Pr at 3.27–3.52 Å
   Sb: 0 to 4 Fe at 2.59–2.67 Å, 1 to 4 Sb at 2.99–3.17 Å, 1 to 4 Pr at 3.20–3.45 Å